## Relaxed crystal structure (calculated, ±3 kJ/mol per atom)

### MgNi2Mn2O6
Space group P-1 (No. 2), 11 atoms in the conventional cell
Cell: a = 4.954 Å, b = 5.016 Å, c = 5.551 Å, α = 64.49 °, β = 89.57 °, γ = 63.12 °
Mg ×1 at 0.5000 0.0000 0.5000; neighbours 6 O at 1.97–2.11 Å
Mn ×2 at 0.8555 0.2871 0.5562; neighbours 6 O at 1.89–2.44 Å
Ni ×2 at 0.6719 0.6631 0.0115; neighbours 6 O at 2.02–2.19 Å
O ×2 at 0.7339 0.1970 0.2711; neighbours 1 Mg at 1.97 Å, 2 Mn at 1.99–2.12 Å, 2 Ni at 2.02–2.19 Å
O ×2 at 0.4138 0.8439 0.2451; neighbours 2 Mn at 1.89–2.44 Å, 1 Mg at 2.02 Å, 2 Ni at 2.02–2.09 Å
O ×2 at 0.0810 0.4671 0.2828; neighbours 2 Mn at 1.93–2.02 Å, 2 Ni at 2.08–2.18 Å, 1 Mg at 2.11 Å
Volume 108.0 Å³ per formula unit, formation energy -1963 kJ/mol